## EuB2H8 polymorphs (calculated, machine-learned potential, ±7 kJ/mol)

1) Pbcn, 98.1 Å³ per formula unit, relative energy 0.7 kJ/mol; a = 6.844 Å, b = 7.968 Å, c = 7.198 Å
   Eu: 18 H at 2.56–3.18 Å, 6 B at 2.84–2.98 Å
   B: 4 H at 1.21 Å, 3 Eu at 2.84–2.98 Å
   H: 1 B at 1.21 Å, 2 to 3 Eu at 2.56–3.18 Å

2) Pbcn, 102.2 Å³ per formula unit, relative energy 0.0 kJ/mol; a = 6.792 Å, b = 8.299 Å, c = 7.254 Å
   Eu: 16 H at 2.53–2.98 Å, 6 B at 2.84–3.10 Å
   B: 4 H at 1.21 Å, 3 Eu at 2.84–3.10 Å
   H: 1 B at 1.21 Å, 2 Eu at 2.53–2.98 Å

3) P2_1/c, 101.5 Å³ per formula unit, relative energy 10.2 kJ/mol; a = 7.458 Å, b = 7.032 Å, c = 7.780 Å, β = 95.8 °
   Eu: 14 H at 2.48–3.18 Å, 6 B at 2.93–2.98 Å
   B: 4 H at 1.21–1.23 Å, 3 Eu at 2.93–2.98 Å
   H: 1 B at 1.21–1.23 Å, 1 to 3 Eu at 2.48–3.18 Å

* * *

## Relaxed crystal structures (±0.05 eV/atom)

EuB12
Space group Fm-3m (No. 225), 52 atoms in the conventional cell
Cell: a = 7.500 Å
Eu ×4; neighbours 24 B at 2.79 Å
B ×48; neighbours 5 B at 1.72–1.79 Å, 2 Eu at 2.79 Å
Volume 105.5 Å³ per formula unit, formation energy -0.174 eV/atom
Same arrangement of atoms: PuB12, NpB12, LuB12, ThB12

---

KMoH8N2F6
Space group Fm-3m (No. 225), 72 atoms in the conventional cell
Cell: a = 9.058 Å
K ×4; neighbours 6 F at 2.50 Å
Mo ×4; neighbours 6 F at 2.03 Å
H ×32; neighbours 1 N at 1.02 Å
N ×8; neighbours 4 H at 1.02 Å
F ×24; neighbours 1 Mo at 2.03 Å, 1 K at 2.50 Å
Volume 185.8 Å³ per formula unit, formation energy -1.485 eV/atom
Same arrangement of atoms: NaFeH8N2F6, NaCrH8N2F6

* * *

## EuAl3B4O12 polymorphs (±3 kcal/mol)

A) R32, 180.0 Å³ per formula unit, energy above the lowest 0.2 kcal/mol
   Eu: 12 O at 2.34–3.06 Å
   Al: 6 O at 1.85–1.93 Å
   B: 3 O at 1.36–1.38 Å
   O: 1 B at 1.36–1.38 Å, 1 to 2 Al at 1.85–1.93 Å, 0 to 2 Eu at 2.34–3.06 Å

B) C2/c, 180.2 Å³ per formula unit, energy above the lowest 0.0 kcal/mol
   Eu: 12 O at 2.34–3.11 Å
   Al: 6 O at 1.84–1.94 Å
   B: 3 O at 1.36–1.38 Å
   O: 1 B at 1.36–1.38 Å, 1 to 2 Al at 1.84–1.94 Å, 0 to 2 Eu at 2.34–3.11 Å

C) C2, 180.2 Å³ per formula unit, energy above the lowest 0.0 kcal/mol
   Eu: 12 O at 2.33–3.10 Å
   Al: 6 O at 1.84–1.94 Å
   B: 3 O at 1.36–1.38 Å
   O: 1 B at 1.36–1.38 Å, 1 to 2 Al at 1.84–1.94 Å, 0 to 2 Eu at 2.33–3.10 Å

* * *

## Relaxed crystal structures (±0.05 eV/atom)

### Eu3B2O6
Space group R-3c (No. 167), 66 atoms in the conventional cell
Cell: a = 9.017 Å, c = 12.456 Å
Eu ×18; neighbours 8 O at 2.48–2.89 Å
B ×12; neighbours 3 O at 1.39 Å
O ×36; neighbours 1 B at 1.39 Å, 4 Eu at 2.48–2.89 Å
Volume 146.2 Å³ per formula unit, formation energy -3.181 eV/atom

---

### Mg3P2
Space group Ia-3 (No. 206), 80 atoms in the conventional cell
Cell: a = 11.959 Å
Mg ×48; neighbours 4 P at 2.52–2.62 Å, 4 Mg at 3.22 Å
P ×8; neighbours 6 Mg at 2.57 Å
P ×24; neighbours 6 Mg at 2.52–2.62 Å
Volume 106.9 Å³ per formula unit, formation energy -0.822 eV/atom

---

### Tb2Ir3Al9
Space group Cmcm (No. 63), 56 atoms in the conventional cell
Cell: a = 12.943 Å, b = 7.554 Å, c = 9.407 Å
Tb ×8; neighbours 11 Al at 3.02–3.13 Å, 6 Ir at 3.39–3.45 Å, 3 Tb at 4.19–4.41 Å
Al ×4; neighbours 2 Ir at 2.55 Å, 6 Al at 2.74 Å, 2 Tb at 3.06 Å
Al ×16; neighbours 3 Ir at 2.54–2.60 Å, 5 Al at 2.74–2.90 Å, 3 Tb at 3.02–3.05 Å
Al ×8; neighbours 3 Ir at 2.56–2.60 Å, 5 Al at 2.69–2.86 Å, 2 Tb at 3.08 Å
Al ×8; neighbours 2 Ir at 2.54 Å, 6 Al at 2.71–2.86 Å, 2 Tb at 3.03–3.13 Å
Ir ×8; neighbours 8 Al at 2.54–2.60 Å, 4 Tb at 3.43–3.45 Å
Ir ×4; neighbours 8 Al at 2.55–2.60 Å, 4 Tb at 3.39 Å
Volume 229.9 Å³ per formula unit, formation energy -0.893 eV/atom

---

### Cs2PdH4
Space group P4_2/mnm (No. 136), 14 atoms in the conventional cell
Cell: a = 6.100 Å, c = 8.788 Å
Cs ×4; neighbours 8 H at 3.10–3.12 Å
H ×4; neighbours 1 Pd at 1.65 Å, 4 Cs at 3.12 Å
H ×4; neighbours 1 Pd at 1.64 Å, 4 Cs at 3.10 Å
Pd ×2; neighbours 4 H at 1.64 Å
Volume 163.5 Å³ per formula unit, formation energy -0.303 eV/atom

* * *

## Li3Eu2B3O9 polymorphs (±11 kJ/mol)

a) P2_1, 231.5 Å³ per formula unit, energy above the lowest 0.0 kJ/mol; a = 6.104 Å, b = 11.400 Å, c = 6.847 Å, β = 103.7 °
   Li: 3 to 4 O at 1.77–2.28 Å
   Eu: 6 O at 2.12–2.80 Å
   B: 3 O at 1.33–1.45 Å
   O: 0 to 2 B at 1.33–1.45 Å, 0 to 3 Li at 1.77–2.28 Å, 1 to 2 Eu at 2.12–2.80 Å

b) P2_1, 209.4 Å³ per formula unit, energy above the lowest 6.9 kJ/mol; a = 6.233 Å, b = 10.281 Å, c = 7.133 Å, β = 113.6 °
   Li: 3 to 4 O at 1.80–2.30 Å
   Eu: 6 to 7 O at 2.07–3.07 Å
   B: 3 O at 1.30–1.47 Å
   O: 0 to 2 B at 1.30–1.47 Å, 0 to 3 Li at 1.80–2.30 Å, 0 to 2 Eu at 2.07–3.07 Å

* * *

## BaEu3 polymorphs (±3 kJ/mol)

A) Fm-3m, 199.4 Å³ per formula unit, relative energy 0.0 kJ/mol
   Ba: 14 Eu at 4.02–4.64 Å
   Eu: 10 Eu at 4.02–4.64 Å, 4 Ba at 4.02 Å
   Eu: 8 Eu at 4.02 Å, 6 Ba at 4.64 Å

B) P6_3/mmc, 204.7 Å³ per formula unit, relative energy 0.6 kJ/mol
   Ba: 12 Eu at 4.17 Å
   Eu: 8 Eu at 4.12–4.22 Å, 4 Ba at 4.17 Å

C) I4/mmm, 205.4 Å³ per formula unit, relative energy 1.1 kJ/mol
   Ba: 12 Eu at 4.16–4.19 Å
   Eu: 4 Ba at 4.16 Å, 8 Eu at 4.16–4.19 Å
   Eu: 8 Eu at 4.16 Å, 4 Ba at 4.19 Å

D) Pm-3m, 205.4 Å³ per formula unit, relative energy 0.7 kJ/mol
   Ba: 12 Eu at 4.17 Å
   Eu: 8 Eu at 4.17 Å, 4 Ba at 4.17 Å